Relaxed crystal structures (computed, ±0.05 eV per atom)

### V3H8C2NO7
Space group P2_1 (No. 4), 42 atoms in the conventional cell
Cell: a = 7.618 Å, b = 6.664 Å, c = 8.399 Å, β = 99.54 °
V ×2 at 0.2130 0.3135 0.8426; neighbours 5 O at 1.61–1.99 Å
V ×2 at 0.4879 0.0900 0.0758; neighbours 5 O at 1.60–2.02 Å
V ×2 at 0.1148 0.8192 0.9364; neighbours 4 O at 1.61–1.81 Å
H ×2 at 0.8017 0.0374 0.4868; neighbours 1 N at 1.03 Å
H ×2 at 0.4909 0.6271 0.4722; neighbours 1 C at 1.09 Å
H ×2 at 0.1117 0.6357 0.3367; neighbours 1 N at 1.02 Å
H ×2 at 0.6220 0.9660 0.6827; neighbours 1 C at 1.09 Å
H ×2 at 0.9182 0.3619 0.4475; neighbours 1 C at 1.08 Å
H ×2 at 0.7851 0.4628 0.5849; neighbours 1 C at 1.09 Å
H ×2 at 0.6820 0.3615 0.3951; neighbours 1 C at 1.09 Å
H ×2 at 0.3956 0.7292 0.2814; neighbours 1 C at 1.09 Å
C ×2 at 0.2062 0.8496 0.5068; neighbours 3 H at 1.08 Å, 1 N at 1.48 Å
C ×2 at 0.6172 0.1149 0.6292; neighbours 3 H at 1.09 Å, 1 N at 1.48 Å
N ×2 at 0.7863 0.1490 0.5680; neighbours 2 H at 1.02 Å, 2 C at 1.48 Å
O ×2 at 0.5525 0.6498 0.7489; neighbours 1 V at 1.60 Å
O ×2 at 0.5361 0.8118 0.0694; neighbours 3 V at 1.89–1.93 Å
O ×2 at 0.8103 0.8008 0.3515; neighbours 1 V at 1.61 Å
O ×2 at 0.0307 0.8053 0.1129; neighbours 2 V at 1.71–1.95 Å
O ×2 at 0.2438 0.5992 0.9041; neighbours 3 V at 1.81–2.02 Å
O ×2 at 0.9506 0.8404 0.7904; neighbours 1 V at 1.61 Å
O ×2 at 0.7513 0.5403 0.0627; neighbours 3 V at 1.79–2.02 Å
Volume 210.3 Å³ per formula unit, formation energy -27.07 eV per formula unit

---

### V5H28C8N13O17
Space group P-1 (No. 2), 142 atoms in the conventional cell
Cell: a = 10.455 Å, b = 10.925 Å, c = 12.807 Å, α = 84.28 °, β = 66.82 °, γ = 86.58 °
V: neighbours 6 O at 1.60–2.36 Å
H: neighbours 0 to 1 N at 1.01 Å, 0 to 1 C at 1.08 Å, 0 to 1 O at 0.97 Å
C: neighbours 1 to 3 N at 1.31–1.46 Å, 0 to 3 H at 1.08 Å, 0 to 1 O at 1.23 Å
N: neighbours 0 to 2 H at 1.01 Å, 1 to 3 C at 1.31–1.46 Å
O: neighbours 0 to 6 V at 1.60–2.36 Å, 0 to 1 C at 1.23 Å, 0 to 2 H at 0.97 Å
Volume 668.8 Å³ per formula unit, formation energy -62.05 eV per formula unit